## Relaxed crystal structure (computed, from a machine-learned potential, ±5 kJ/mol per atom)

MgIn
Space group Pm-3m (No. 221), 2 atoms in the conventional cell
Cell: a = 3.568 Å
Mg ×1 at 0.0000 0.0000 0.0000; neighbours 8 In at 3.09 Å
In ×1 at 0.5000 0.5000 0.5000; neighbours 8 Mg at 3.09 Å
Volume 45.4 Å³ per formula unit, formation energy -16 kJ/mol